Lowest-energy products of mixtures of solids, 0 K (calculated)

EuBr3 + LuBr3: no products of lower energy found
La2S3 + P2S5 ⟶ 2 LaPS4   -191 ± 30 kJ/mol
6 CeTe2 + 2 U ⟶ 3 Ce2Te3 + U2Te3   -408 ± 70 kJ/mol
PbSe2 + 4 K ⟶ Pb + 2 K2Se   -648 ± 30 kJ/mol